## Relaxed crystal structures (computed, ±1.2 kcal/mol per atom)

### Ni4Te3N2
Space group Pnnm (No. 58), 18 atoms in the conventional cell
Cell: a = 6.389 Å, b = 13.409 Å, c = 3.564 Å
Ni ×4 at 0.1818 0.9391 0.0000; neighbours 2 N at 1.92 Å, 4 Te at 2.63–2.82 Å
Ni ×4 at 0.3690 0.5958 0.0000; neighbours 2 N at 1.80 Å, 2 Te at 2.56–2.68 Å
Te ×2 at 0.0000 0.5000 0.0000; neighbours 6 Ni at 2.68–2.82 Å
Te ×4 at 0.3020 0.2954 0.0000; neighbours 3 Ni at 2.56–2.63 Å
N ×4 at 0.1186 0.0793 0.0000; neighbours 4 Ni at 1.80–1.93 Å
Volume 152.6 Å³ per formula unit, formation energy 51 kcal/mol

### CrN2
Space group Cc (No. 9), 24 atoms in the conventional cell
Cell: a = 6.174 Å, b = 9.065 Å, c = 6.191 Å, β = 106.12 °
Cr ×4 at 0.0338 0.0664 0.0248; neighbours 5 N at 1.60–2.57 Å
Cr ×4 at 0.9689 0.4311 0.8688; neighbours 5 N at 1.66–1.99 Å
N ×4 at 0.2805 0.4927 0.4595; neighbours 2 Cr at 1.60–1.97 Å
N ×4 at 0.6471 0.5323 0.3182; neighbours 3 Cr at 1.78–1.95 Å
N ×4 at 0.9638 0.4178 0.6006; neighbours 3 Cr at 1.66–2.57 Å
N ×4 at 0.0009 0.2623 0.9777; neighbours 2 Cr at 1.66–1.80 Å
Volume 41.6 Å³ per formula unit, formation energy 30 kcal/mol

### BaMg14NbO16
Space group P1 (No. 1), 32 atoms in the conventional cell
Cell: a = 4.110 Å, b = 8.202 Å, c = 11.046 Å, α = 96.51 °, β = 90.13 °, γ = 90.00 °
Ba ×1 at 0.0030 0.0553 0.0648; neighbours 7 O at 2.53–3.56 Å
Mg ×1 at 0.9994 0.9802 0.5220; neighbours 6 O at 2.00–2.29 Å
Mg ×1 at 0.9992 0.4889 0.5190; neighbours 6 O at 2.02–2.10 Å
Mg ×1 at 0.5018 0.2845 0.9052; neighbours 5 O at 2.00–2.13 Å
Mg ×1 at 0.5019 0.8007 0.9004; neighbours 5 O at 1.98–2.12 Å
Mg ×1 at 0.4992 0.2348 0.5227; neighbours 6 O at 2.03–2.27 Å
Mg ×1 at 0.4993 0.7324 0.5148; neighbours 6 O at 2.05–2.25 Å
Mg ×1 at 0.4983 0.9509 0.3312; neighbours 5 O at 2.01–2.08 Å
Mg ×1 at 0.4980 0.4570 0.3238; neighbours 5 O at 2.03–2.16 Å
Mg ×1 at 0.5006 0.0140 0.7191; neighbours 6 O at 2.04–2.33 Å
Mg ×1 at 0.5005 0.5144 0.7151; neighbours 6 O at 2.06–2.22 Å
Mg ×1 at 0.9979 0.2106 0.3402; neighbours 5 O at 1.99–2.07 Å
Mg ×1 at 0.9981 0.6965 0.3000; neighbours 5 O at 2.07–2.44 Å
Mg ×1 at 0.0005 0.2629 0.7139; neighbours 6 O at 2.03–2.43 Å
Mg ×1 at 0.0006 0.7643 0.7117; neighbours 6 O at 2.06–2.25 Å
Nb ×1 at 0.0021 0.5593 0.9715; neighbours 4 O at 1.94–2.14 Å
O ×1 at 0.9982 0.9588 0.3136; neighbours 5 Mg at 2.05–2.29 Å, 1 Ba at 2.95 Å
O ×1 at 0.9980 0.4509 0.3274; neighbours 5 Mg at 1.99–2.10 Å
O ×1 at 0.0006 0.0143 0.7084; neighbours 5 Mg at 2.03–2.06 Å
O ×1 at 0.0005 0.5109 0.7073; neighbours 5 Mg at 2.04–2.07 Å
O ×1 at 0.4978 0.2009 0.3157; neighbours 5 Mg at 2.07–2.27 Å, 2 Ba at 3.53–3.56 Å
O ×1 at 0.4982 0.7054 0.3281; neighbours 5 Mg at 2.01–2.08 Å
O ×1 at 0.5006 0.2639 0.7229; neighbours 6 Mg at 2.00–2.20 Å
O ×1 at 0.5006 0.7657 0.7200; neighbours 6 Mg at 1.98–2.25 Å
O ×1 at 0.5021 0.0462 0.9312; neighbours 3 Mg at 2.00–2.33 Å, 2 Ba at 2.53 Å
O ×1 at 0.5019 0.5454 0.9172; neighbours 3 Mg at 2.12–2.22 Å, 2 Nb at 2.14 Å
O ×1 at 0.4993 0.9863 0.5186; neighbours 6 Mg at 2.03–2.20 Å
O ×1 at 0.4993 0.4813 0.5202; neighbours 6 Mg at 2.03–2.16 Å
O ×1 at 0.0020 0.3200 0.9345; neighbours 1 Nb at 1.96 Å, 3 Mg at 2.10–2.43 Å, 1 Ba at 2.74 Å
O ×1 at 0.0020 0.7750 0.9160; neighbours 1 Nb at 1.94 Å, 3 Mg at 2.07–2.25 Å, 1 Ba at 2.67 Å
O ×1 at 0.9992 0.2327 0.5218; neighbours 6 Mg at 1.99–2.11 Å
O ×1 at 0.9993 0.7358 0.5222; neighbours 6 Mg at 2.00–2.44 Å
Volume 370.0 Å³ per formula unit, formation energy -2100 kcal/mol